Crystal structures (computed, ±0.03 eV per atom)

MnVSbO6
Space group Pbcn (No. 60), 36 atoms in the conventional cell
Cell: a = 4.638 Å, b = 17.093 Å, c = 4.946 Å
Mn ×4 at 0.0000 0.9399 0.7500; neighbours 6 O at 2.08–2.22 Å
V ×4 at 0.5000 0.1028 0.7500; neighbours 6 O at 1.68–2.25 Å
Sb ×4 at 0.5000 0.2189 0.2500; neighbours 6 O at 1.96–1.98 Å
O ×8 at 0.7443 0.2051 0.9239; neighbours 2 Sb at 1.96–1.98 Å, 1 V at 2.25 Å
O ×8 at 0.2938 0.1337 0.0592; neighbours 1 V at 1.88 Å, 1 Sb at 1.98 Å, 1 Mn at 2.08 Å
O ×8 at 0.2522 0.9570 0.1137; neighbours 1 V at 1.68 Å, 2 Mn at 2.17–2.22 Å
Volume 98.0 Å³ per formula unit, formation energy -18.88 eV per formula unit

---

Y2Mn3Sb3O14
Space group C2/m (No. 12), 44 atoms in the conventional cell
Cell: a = 12.137 Å, b = 7.225 Å, c = 7.164 Å, β = 124.06 °
Y ×4 at 0.2500 0.2500 0.0000; neighbours 8 O at 2.25–2.50 Å
Mn ×2 at 0.0000 0.0000 0.0000; neighbours 8 O at 2.09–2.62 Å
Mn ×2 at 0.0000 0.0000 0.5000; neighbours 8 O at 2.19–2.55 Å
Mn ×2 at 0.0000 0.5000 0.5000; neighbours 6 O at 1.94–2.13 Å
Sb ×2 at 0.0000 0.5000 0.0000; neighbours 6 O at 1.91–1.98 Å
Sb ×4 at 0.2500 0.7500 0.5000; neighbours 6 O at 1.94–1.97 Å
O ×4 at 0.1162 0.0000 0.8687; neighbours 2 Mn at 2.09–2.19 Å, 2 Y at 2.25 Å
O ×4 at 0.4078 0.0000 0.1456; neighbours 1 Sb at 1.91 Å, 1 Mn at 2.13 Å, 2 Y at 2.40 Å
O ×4 at 0.3266 0.5000 0.5628; neighbours 2 Sb at 1.96 Å, 2 Mn at 2.39–2.62 Å
O ×8 at 0.6285 0.1968 0.5879; neighbours 2 Mn at 1.94–2.55 Å, 1 Sb at 1.94 Å, 1 Y at 2.48 Å
O ×8 at 0.1227 0.2939 0.1754; neighbours 2 Sb at 1.97 Å, 1 Mn at 2.49 Å, 1 Y at 2.50 Å
Volume 260.2 Å³ per formula unit, formation energy -52.76 eV per formula unit

---

ScMn2O4
Space group Imma (No. 74), 28 atoms in the conventional cell
Cell: a = 5.897 Å, b = 6.170 Å, c = 8.963 Å
Sc ×4 at 0.0000 0.5000 0.0000; neighbours 6 O at 2.06–2.16 Å
Mn ×4 at 0.5000 0.2500 0.8686; neighbours 4 O at 1.99–2.12 Å
Mn ×4 at 0.2500 0.7500 0.7500; neighbours 6 O at 1.97–2.20 Å
O ×8 at 0.0000 0.5376 0.7606; neighbours 3 Mn at 1.97–2.12 Å, 1 Sc at 2.16 Å
O ×8 at 0.7678 0.7500 0.9954; neighbours 2 Mn at 1.99–2.20 Å, 2 Sc at 2.06 Å
Volume 81.5 Å³ per formula unit, formation energy -19.11 eV per formula unit

---

ScMnO3
Space group P6_3cm (No. 185), 30 atoms in the conventional cell
Cell: a = 5.819 Å, c = 11.156 Å
Sc ×2 at 0.0000 0.0000 0.7748; neighbours 7 O at 2.12–2.22 Å
Sc ×4 at 0.6667 0.3333 0.7305; neighbours 7 O at 2.15–2.28 Å
Mn ×6 at 0.0000 0.6669 0.5001; neighbours 5 O at 1.87–1.97 Å
O ×4 at 0.3333 0.6667 0.5261; neighbours 3 Mn at 1.96 Å, 1 Sc at 2.28 Å
O ×2 at 0.0000 0.0000 0.4686; neighbours 3 Mn at 1.97 Å, 1 Sc at 2.16 Å
O ×6 at 0.0000 0.6345 0.3329; neighbours 1 Mn at 1.87 Å, 3 Sc at 2.18–2.22 Å
O ×6 at 0.0000 0.6977 0.6682; neighbours 1 Mn at 1.88 Å, 3 Sc at 2.12–2.15 Å
Volume 54.5 Å³ per formula unit, formation energy -15.15 eV per formula unit
Same arrangement of atoms: TmGaO3, YGaO3, DyMnO3, YCrO3

---

MnSeO3
Space group P2_1/c (No. 14), 40 atoms in the conventional cell
Cell: a = 5.243 Å, b = 8.174 Å, c = 13.718 Å, β = 98.63 °
Mn ×4 at 0.4130 0.5805 0.1002; neighbours 6 O at 2.09–2.29 Å
Mn ×4 at 0.0244 0.7735 0.2507; neighbours 6 O at 2.06–2.59 Å
Se ×4 at 0.8640 0.7885 0.9964; neighbours 3 O at 1.66–1.71 Å
Se ×4 at 0.4841 0.4702 0.3127; neighbours 3 O at 1.69 Å
O ×4 at 0.6676 0.4417 0.2225; neighbours 1 Se at 1.69 Å, 2 Mn at 2.11–2.28 Å
O ×4 at 0.2227 0.5460 0.2384; neighbours 1 Se at 1.70 Å, 3 Mn at 2.15–2.59 Å
O ×4 at 0.3618 0.2801 0.3241; neighbours 1 Se at 1.70 Å, 2 Mn at 2.13–2.18 Å
O ×4 at 0.1118 0.7610 0.0906; neighbours 1 Se at 1.70 Å, 2 Mn at 2.15–2.31 Å
O ×4 at 0.6918 0.6109 0.9983; neighbours 1 Se at 1.71 Å, 2 Mn at 2.09–2.18 Å
O ×4 at 0.0131 0.7667 0.8985; neighbours 1 Se at 1.66 Å, 1 Mn at 2.06 Å
Volume 72.7 Å³ per formula unit, formation energy -7.45 eV per formula unit

---

Mn3Se3O10
Space group C2/m (No. 12), 64 atoms in the conventional cell
Cell: a = 15.454 Å, b = 6.631 Å, c = 9.632 Å, β = 118.83 °
Mn ×4 at 0.2500 0.2500 0.5000; neighbours 6 O at 2.08–2.33 Å
Mn ×4 at 0.3834 0.0000 0.9138; neighbours 6 O at 1.85–2.27 Å
Mn ×4 at 0.7500 0.7500 0.0000; neighbours 6 O at 1.85–2.30 Å
Se ×4 at 0.9743 0.5000 0.6666; neighbours 3 O at 1.67–1.77 Å
Se ×4 at 0.1360 0.0000 0.6700; neighbours 3 O at 1.69–1.75 Å
Se ×4 at 0.6097 0.5000 0.1704; neighbours 3 O at 1.68–1.71 Å
O ×4 at 0.1924 0.5000 0.9856; neighbours 3 Mn at 1.85 Å
O ×4 at 0.2846 0.5000 0.6554; neighbours 1 Se at 1.68 Å, 2 Mn at 2.12 Å
O ×4 at 0.2489 0.0000 0.6694; neighbours 1 Se at 1.75 Å, 3 Mn at 2.27–2.33 Å
O ×4 at 0.0150 0.5000 0.1422; neighbours 1 Se at 1.77 Å, 2 Mn at 1.89–2.16 Å
O ×8 at 0.6327 0.6962 0.0780; neighbours 1 Se at 1.71 Å, 2 Mn at 2.04–2.30 Å
O ×8 at 0.9011 0.2987 0.5915; neighbours 1 Se at 1.67 Å, 1 Mn at 2.08 Å
O ×8 at 0.1489 0.2013 0.7852; neighbours 1 Se at 1.69 Å, 1 Mn at 1.93 Å
Volume 216.2 Å³ per formula unit, formation energy -23.50 eV per formula unit

---

MnSe2O6
Space group P2_1/c (No. 14), 18 atoms in the conventional cell
Cell: a = 5.049 Å, b = 6.648 Å, c = 8.736 Å, β = 124.21 °
Mn ×2 at 0.5000 0.5000 0.0000; neighbours 6 O at 1.88–1.90 Å
Se ×4 at 0.8209 0.8222 0.3048; neighbours 3 O at 1.70–1.72 Å
O ×4 at 0.3039 0.4217 0.7511; neighbours 1 Se at 1.71 Å, 1 Mn at 1.89 Å
O ×4 at 0.7792 0.2254 0.5798; neighbours 1 Se at 1.70 Å, 1 Mn at 1.90 Å
O ×4 at 0.2001 0.3371 0.0053; neighbours 1 Se at 1.72 Å, 1 Mn at 1.88 Å
Volume 121.3 Å³ per formula unit, formation energy -10.76 eV per formula unit

---

MnSe2O5
Space group Pbcn (No. 60), 32 atoms in the conventional cell
Cell: a = 6.783 Å, b = 10.584 Å, c = 6.266 Å
Mn ×4 at 0.0000 0.9419 0.7500; neighbours 6 O at 2.16–2.19 Å
Se ×8 at 0.3724 0.8445 0.0380; neighbours 3 O at 1.66–1.82 Å
O ×4 at 0.0000 0.4292 0.2500; neighbours 2 Se at 1.82 Å
O ×8 at 0.3036 0.2865 0.6617; neighbours 1 Se at 1.66 Å, 1 Mn at 2.19 Å
O ×8 at 0.3338 0.4329 0.0445; neighbours 1 Se at 1.68 Å, 2 Mn at 2.16 Å
Volume 112.5 Å³ per formula unit, formation energy -10.12 eV per formula unit